Relaxed crystal structures (computed, machine-learned potential, ±1.5 kcal/mol per atom)

Cd4BiB3O10
Space group P1 (No. 1), 18 atoms in the conventional cell
Cell: a = 3.470 Å, b = 8.036 Å, c = 8.810 Å, α = 64.47 °, β = 85.90 °, γ = 79.09 °
Cd ×1 at 0.1792 0.9533 0.2454; neighbours 6 O at 2.27–2.36 Å
Cd ×1 at 0.1515 0.1934 0.7771; neighbours 6 O at 2.27–2.34 Å
Cd ×1 at 0.8679 0.5272 0.3321; neighbours 6 O at 2.29–2.62 Å
Cd ×1 at 0.8319 0.8981 0.6397; neighbours 5 O at 2.17–2.50 Å
Bi ×1 at 0.5033 0.4336 0.9851; neighbours 7 O at 2.24–2.66 Å
B ×1 at 0.4199 0.5840 0.6059; neighbours 3 O at 1.37 Å
B ×1 at 0.4127 0.1954 0.3916; neighbours 3 O at 1.37–1.39 Å
B ×1 at 0.7900 0.8227 0.9999; neighbours 3 O at 1.36–1.39 Å
O ×1 at 0.4413 0.3746 0.2704; neighbours 1 B at 1.39 Å, 2 Cd at 2.29–2.32 Å, 1 Bi at 2.35 Å
O ×1 at 0.3891 0.7096 0.6767; neighbours 1 B at 1.38 Å, 2 Cd at 2.17–2.27 Å, 1 Bi at 2.66 Å
O ×1 at 0.3015 0.6375 0.4436; neighbours 1 B at 1.37 Å, 3 Cd at 2.33–2.36 Å
O ×1 at 0.1702 0.1756 0.5259; neighbours 1 B at 1.37 Å, 2 Cd at 2.27–2.50 Å
O ×1 at 0.6138 0.0402 0.3720; neighbours 1 B at 1.38 Å, 3 Cd at 2.25–2.33 Å
O ×1 at 0.5697 0.3997 0.7091; neighbours 1 B at 1.38 Å, 2 Cd at 2.27–2.29 Å, 1 Bi at 2.55 Å
O ×1 at 0.7498 0.8385 0.1500; neighbours 1 B at 1.38 Å, 3 Cd at 2.27–2.29 Å
O ×1 at 0.7310 0.9811 0.8477; neighbours 1 B at 1.39 Å, 3 Cd at 2.19–2.31 Å
O ×1 at 0.8904 0.6481 0.0045; neighbours 1 B at 1.36 Å, 2 Bi at 2.44–2.52 Å, 1 Cd at 2.62 Å
O ×1 at 0.0799 0.2386 0.0233; neighbours 2 Bi at 2.24 Å, 2 Cd at 2.27–2.34 Å
Volume 217.7 Å³ per formula unit, formation energy −802 kcal/mol

---

Na18Zn8Nb4Si9S9O72
Space group P1 (No. 1), 120 atoms in the conventional cell
Cell: a = 8.874 Å, b = 8.882 Å, c = 22.003 Å, α = 87.38 °, β = 88.23 °, γ = 60.14 °
Na: neighbours 5 to 8 O at 2.19–3.05 Å
Nb: neighbours 6 O at 1.81–2.26 Å
Zn: neighbours 4 to 6 O at 1.88–2.30 Å
Si: neighbours 4 O at 1.57–1.74 Å
S: neighbours 4 O at 1.42–1.54 Å
O: neighbours 0 to 1 Si at 1.57–1.74 Å, 0 to 1 Zn at 1.88–2.30 Å, 0 to 3 Na at 2.19–3.05 Å, 0 to 1 S at 1.42–1.54 Å, 0 to 1 Nb at 1.81–2.26 Å
Volume 1502.5 Å³ per formula unit, formation energy −6181 kcal/mol

---

YbThPt2
Space group Fm-3m (No. 225), 16 atoms in the conventional cell
Cell: a = 7.047 Å
Yb ×4 at 0.0000 0.0000 0.0000; neighbours 8 Pt at 3.05 Å, 6 Th at 3.52 Å
Th ×4 at 0.5000 0.0000 0.0000; neighbours 8 Pt at 3.05 Å, 6 Yb at 3.52 Å, 12 Th at 4.98 Å
Pt ×8 at 0.2500 0.7500 0.7500; neighbours 4 Th at 3.05 Å, 4 Yb at 3.05 Å
Volume 87.5 Å³ per formula unit, formation energy −91 kcal/mol
Same arrangement of atoms: ThCu2Al, LiLaAu2

---

Ag2TeS3
Space group Cc (No. 9), 24 atoms in the conventional cell
Cell: a = 6.738 Å, b = 11.507 Å, c = 7.736 Å, β = 115.19 °
Ag ×4 at 0.2897 0.7780 0.8680; neighbours 4 S at 2.53–2.77 Å
Ag ×4 at 0.7862 0.9396 0.9109; neighbours 4 S at 2.50–2.70 Å
Te ×4 at 0.2995 0.0993 0.8993; neighbours 3 S at 2.34–2.38 Å
S ×4 at 0.5611 0.6213 0.0529; neighbours 1 Te at 2.38 Å, 3 Ag at 2.53–2.70 Å
S ×4 at 0.5205 0.7370 0.5289; neighbours 1 Te at 2.34 Å, 2 Ag at 2.50–2.61 Å
S ×4 at 0.5416 0.0445 0.5990; neighbours 1 Te at 2.38 Å, 3 Ag at 2.57–2.77 Å
Volume 135.7 Å³ per formula unit, formation energy −12 kcal/mol